Crystal structures of CdCo2O4 (calculated, machine-learned potential, ±7 meV/atom)

a) Pmmn, 73.1 Å³ per formula unit, relative energy 18 meV/atom; a = 5.610 Å, b = 10.715 Å, c = 4.861 Å
   Cd: 6 O at 2.21–2.38 Å
   Co: 6 O at 1.89–1.95 Å
   O: 3 Co at 1.89–1.95 Å, 1 to 2 Cd at 2.21–2.38 Å
b) P2/c, 73.1 Å³ per formula unit, relative energy 18 meV/atom; a = 5.611 Å, b = 4.862 Å, c = 12.051 Å, β = 117.2 °
   Cd: 6 O at 2.20–2.39 Å
   Co: 6 O at 1.89–1.95 Å
   O: 3 Co at 1.89–1.95 Å, 1 to 2 Cd at 2.20–2.39 Å
c) Fd-3m, 72.0 Å³ per formula unit, relative energy 0 meV/atom; a = 8.322 Å
   Cd: 4 O at 2.10 Å
   Co: 6 O at 1.92 Å
   O: 3 Co at 1.92 Å, 1 Cd at 2.10 Å

* * *

Crystal structures of CdCr2H14N4O8 (±4 kcal/mol)

a) C2/m, 269.9 Å³ per formula unit, relative energy 0.1 kcal/mol; a = 12.710 Å, b = 5.994 Å, c = 7.571 Å, β = 110.6 °
   Cr: 4 O at 1.63–1.66 Å
   Cd: 2 N at 2.21 Å, 4 O at 2.36 Å
   H: 1 N at 1.02–1.03 Å
   N: 3 to 4 H at 1.02–1.03 Å, 0 to 1 Cd at 2.21 Å
   O: 1 Cr at 1.63–1.66 Å, 0 to 1 Cd at 2.36 Å

b) P-1, 269.7 Å³ per formula unit, relative energy 0.0 kcal/mol; a = 6.010 Å, b = 7.006 Å, c = 7.558 Å, α = 107.9 °, β = 91.8 °, γ = 115.0 °
   Cr: 4 O at 1.63–1.66 Å
   Cd: 2 N at 2.20 Å, 4 O at 2.35 Å
   H: 1 N at 1.02–1.03 Å
   N: 3 to 4 H at 1.02–1.03 Å, 0 to 1 Cd at 2.20 Å
   O: 1 Cr at 1.63–1.66 Å, 0 to 1 Cd at 2.35 Å

* * *

Crystal structures of CdEr2S4 (±5 kJ/mol)

a) R3m, 172.5 Å³ per formula unit, relative energy 20.3 kJ/mol; a = 7.898 Å, c = 95.800 Å
   Er: 4 to 6 S at 2.56–2.73 Å
   Cd: 4 to 6 S at 2.52–2.75 Å
   S: 0 to 2 Cd at 2.52–2.75 Å, 2 to 4 Er at 2.56–2.73 Å
b) Fd-3m, 172.0 Å³ per formula unit, relative energy 0.0 kJ/mol; a = 11.123 Å
   Er: 6 S at 2.70 Å
   Cd: 4 S at 2.55 Å
   S: 1 Cd at 2.55 Å, 3 Er at 2.70 Å